## Crystal structures (computed, machine-learned potential, ±1.5 kcal/mol per atom)

### PuCu2
Space group Imma (No. 74), 12 atoms in the conventional cell
Cell: a = 4.350 Å, b = 6.605 Å, c = 7.405 Å
Pu ×4 at 0.0000 0.7500 0.5439; neighbours 12 Cu at 2.95–3.09 Å, 6 Pu at 3.37–4.35 Å
Cu ×8 at 0.0000 0.5535 0.1647; neighbours 4 Cu at 2.51–2.60 Å, 6 Pu at 2.95–3.09 Å
Volume 53.2 Å³ per formula unit, formation energy -8 kcal/mol

### PuCu2Si2
Space group I4/mmm (No. 139), 10 atoms in the conventional cell
Cell: a = 3.971 Å, c = 9.941 Å
Pu ×2 at 0.5000 0.5000 0.5000; neighbours 8 Si at 3.04 Å, 8 Cu at 3.18 Å, 4 Pu at 3.97 Å
Cu ×4 at 0.5000 0.0000 0.7500; neighbours 4 Si at 2.38 Å, 4 Cu at 2.81 Å, 4 Pu at 3.18 Å
Si ×4 at 0.0000 0.0000 0.6179; neighbours 1 Si at 2.35 Å, 4 Cu at 2.38 Å, 4 Pu at 3.04 Å
Volume 78.4 Å³ per formula unit, formation energy -61 kcal/mol

### RbCu3S2
Space group C2/m (No. 12), 24 atoms in the conventional cell
Cell: a = 14.702 Å, b = 3.905 Å, c = 8.321 Å, β = 112.24 °
Rb ×4 at 0.1361 0.0000 0.0442; neighbours 7 S at 3.28–3.44 Å
Cu ×4 at 0.0928 0.5000 0.6371; neighbours 3 S at 2.28–2.38 Å
Cu ×4 at 0.1887 0.5000 0.4289; neighbours 4 S at 2.25–2.83 Å
Cu ×4 at 0.4389 0.5000 0.5944; neighbours 3 S at 2.32–2.35 Å
S ×4 at 0.1914 0.0000 0.6772; neighbours 6 Cu at 2.25–2.83 Å, 3 Rb at 3.34–3.44 Å
S ×4 at 0.4767 0.0000 0.7568; neighbours 4 Cu at 2.28–2.34 Å, 4 Rb at 3.28–3.37 Å
Volume 110.5 Å³ per formula unit, formation energy -88 kcal/mol

### RbCuSm2S4
Space group Cmcm (No. 63), 32 atoms in the conventional cell
Cell: a = 4.023 Å, b = 13.797 Å, c = 13.813 Å
Rb ×4 at 0.5000 0.3921 0.2500; neighbours 8 S at 3.21–3.76 Å
Sm ×8 at 0.0000 0.3661 0.9383; neighbours 6 S at 2.73–2.86 Å
Cu ×4 at 0.5000 0.3356 0.7500; neighbours 4 S at 2.34–2.37 Å
S ×4 at 0.5000 0.5000 0.5000; neighbours 4 Sm at 2.86 Å, 2 Rb at 3.76 Å
S ×4 at 0.5000 0.0737 0.2500; neighbours 2 Cu at 2.37 Å, 2 Sm at 2.73 Å, 2 Rb at 3.21 Å
S ×8 at 0.0000 0.2609 0.3896; neighbours 1 Cu at 2.34 Å, 3 Sm at 2.75–2.78 Å, 2 Rb at 3.32 Å
Volume 191.7 Å³ per formula unit, formation energy -352 kcal/mol

### Rb2Cu2SnS4
Space group Ibam (No. 72), 36 atoms in the conventional cell
Cell: a = 5.470 Å, b = 11.371 Å, c = 13.560 Å
Rb ×8 at 0.2735 0.1244 0.5000; neighbours 8 S at 3.36–3.50 Å
Cu ×8 at 0.5000 0.7786 0.2500; neighbours 4 S at 2.31–2.54 Å
Sn ×4 at 0.0000 0.0000 0.7500; neighbours 4 S at 2.39 Å
S ×16 at 0.7721 0.8711 0.8547; neighbours 2 Cu at 2.31–2.54 Å, 1 Sn at 2.39 Å, 4 Rb at 3.36–3.50 Å
Volume 210.8 Å³ per formula unit, formation energy -181 kcal/mol

### RbCuTeS3
Space group P2_1/c (No. 14), 24 atoms in the conventional cell
Cell: a = 7.341 Å, b = 10.497 Å, c = 8.124 Å, β = 106.05 °
Rb ×4 at 0.4742 0.2372 0.1159; neighbours 8 S at 3.32–3.72 Å
Cu ×4 at 0.9150 0.2496 0.4787; neighbours 4 S at 2.35–2.45 Å
Te ×4 at 0.9336 0.4971 0.2324; neighbours 3 S at 2.36–2.39 Å
S ×4 at 0.7404 0.0600 0.4590; neighbours 1 Cu at 2.35 Å, 1 Te at 2.36 Å, 3 Rb at 3.37–3.72 Å
S ×4 at 0.8954 0.7234 0.2247; neighbours 1 Te at 2.39 Å, 2 Cu at 2.44 Å, 2 Rb at 3.32 Å
S ×4 at 0.7376 0.4383 0.4078; neighbours 1 Cu at 2.35 Å, 1 Te at 2.37 Å, 3 Rb at 3.36–3.48 Å
Volume 150.4 Å³ per formula unit, formation energy -77 kcal/mol

### Rb2Cu2TiS4
Space group P4_2/mcm (No. 132), 18 atoms in the conventional cell
Cell: a = 5.580 Å, c = 13.051 Å
Rb ×4 at 0.2625 0.2625 0.0000; neighbours 8 S at 3.42 Å
Ti ×2 at 0.0000 0.0000 0.7500; neighbours 4 S at 2.27 Å
Cu ×4 at 0.5000 0.0000 0.7500; neighbours 4 S at 2.36 Å
S ×8 at 0.2369 0.2369 0.6513; neighbours 1 Ti at 2.27 Å, 2 Cu at 2.36 Å, 4 Rb at 3.42 Å
Volume 203.2 Å³ per formula unit, formation energy -255 kcal/mol

### Rb2CuVS4
Space group Fddd (No. 70), 64 atoms in the conventional cell, origin choice 2
Cell: a = 5.418 Å, b = 13.174 Å, c = 23.095 Å
Rb ×16 at 0.6250 0.1250 0.9464; neighbours 8 S at 3.33–3.54 Å
V ×8 at 0.6250 0.1250 0.1250; neighbours 4 S at 2.17 Å
Cu ×8 at 0.8750 0.3750 0.3750; neighbours 4 S at 2.30 Å
S ×32 at 0.1054 0.2792 0.9291; neighbours 1 V at 2.17 Å, 1 Cu at 2.30 Å, 4 Rb at 3.33–3.54 Å
Volume 206.1 Å³ per formula unit, formation energy -211 kcal/mol

---

## Crystal structures (±0.05 eV/atom)

RbCu4Se3
Space group P4/mmm (No. 123), 8 atoms in the conventional cell
Cell: a = 4.015 Å, c = 9.811 Å
Rb ×1 at 0.0000 0.0000 0.5000
Cu ×4 at 0.0000 0.5000 0.8429
Se ×1 at 0.0000 0.0000 0.0000
Se ×2 at 0.5000 0.5000 0.7054
Volume 158.1 Å³ per formula unit, formation energy −0.513 eV/atom
Same arrangement of atoms: Bi3ClO4, KCu4Se3

Rb3Cu8Se6
Space group C2/m (No. 12), 34 atoms in the conventional cell
Cell: a = 18.270 Å, b = 3.967 Å, c = 10.127 Å, β = 105.22 °
Rb ×4 at 0.1893 0.5000 0.3060
Rb ×2 at 0.5000 0.0000 0.0000
Cu ×4 at 0.4203 0.5000 0.4698
Cu ×4 at 0.2004 0.5000 0.9173
Cu ×4 at 0.0195 0.5000 0.6412
Cu ×4 at 0.3923 0.5000 0.2162
Se ×4 at 0.3403 0.5000 0.9760
Se ×4 at 0.0353 0.0000 0.2893
Se ×4 at 0.1550 0.5000 0.6489
Volume 354.1 Å³ per formula unit, formation energy −0.621 eV/atom

RbCuSe4
Space group P2_12_12_1 (No. 19), 24 atoms in the conventional cell
Cell: a = 5.514 Å, b = 8.750 Å, c = 13.102 Å
Rb ×4 at 0.6731 0.0569 0.3375
Cu ×4 at 0.9673 0.8605 0.5670
Se ×4 at 0.6636 0.8798 0.1011
Se ×4 at 0.6375 0.6900 0.6009
Se ×4 at 0.3496 0.8611 0.6733
Se ×4 at 0.4179 0.0842 0.5737
Volume 158.0 Å³ per formula unit, formation energy −0.514 eV/atom

RbCu2TaSe4
Space group Ama2 (No. 40), 32 atoms in the conventional cell
Cell: a = 7.670 Å, b = 19.139 Å, c = 5.678 Å
Rb ×4 at 0.7500 0.8177 0.2976
Ta ×4 at 0.7500 0.6086 0.0446
Cu ×4 at 0.0000 0.0000 0.5640
Cu ×4 at 0.2500 0.8936 0.0442
Se ×4 at 0.7500 0.7099 0.7968
Se ×4 at 0.2500 0.9963 0.2981
Se ×8 at 0.5070 0.8923 0.7907
Volume 208.4 Å³ per formula unit, formation energy −0.872 eV/atom

RbCu3ZrSe4
Space group P-43m (No. 215), 9 atoms in the conventional cell
Cell: a = 6.280 Å
Rb ×1 at 0.5000 0.5000 0.5000
Zr ×1 at 0.0000 0.0000 0.0000
Cu ×3 at 0.0000 0.5000 0.0000
Se ×4 at 0.2261 0.2261 0.2261
Volume 247.7 Å³ per formula unit, formation energy −0.745 eV/atom
Same arrangement of atoms: MgCu3CrSe4, BaCu3GaSe4, CsCu3HfSe4, NaCu3VSe4

RbTaCu2Te4
Space group Ama2 (No. 40), 32 atoms in the conventional cell
Cell: a = 8.129 Å, b = 20.294 Å, c = 5.948 Å
Rb ×4 at 0.7500 0.1854 0.0071
Ta ×4 at 0.7500 0.8949 0.2502
Cu ×4 at 0.0000 0.0000 0.2626
Cu ×4 at 0.7500 0.8947 0.7500
Te ×4 at 0.7500 0.0010 0.9911
Te ×4 at 0.7500 0.7894 0.0011
Te ×8 at 0.0135 0.8934 0.5030
Volume 245.3 Å³ per formula unit, formation energy −0.552 eV/atom

Cu2Re3S6
Space group P-1 (No. 2), 44 atoms in the conventional cell
Cell: a = 9.240 Å, b = 9.250 Å, c = 11.428 Å, α = 89.06 °, β = 88.96 °, γ = 62.38 °
Cu ×2 at 0.5567 0.4443 0.2485
Cu ×2 at 0.9695 0.9736 0.2439
Cu ×2 at 0.8206 0.3113 0.0924
Cu ×2 at 0.6801 0.1944 0.4151
Re ×2 at 0.9777 0.7024 0.4701
Re ×2 at 0.2983 0.0205 0.0329
Re ×2 at 0.8816 0.5169 0.3678
Re ×2 at 0.4838 0.1197 0.1315
Re ×2 at 0.1917 0.4082 0.4126
Re ×2 at 0.5938 0.8083 0.0872
S ×2 at 0.9770 0.9401 0.9282
S ×2 at 0.0748 0.0188 0.5627
S ×2 at 0.9171 0.7544 0.6738
S ×2 at 0.2439 0.0791 0.8292
S ×2 at 0.2121 0.3031 0.0703
S ×2 at 0.6956 0.7873 0.4313
S ×2 at 0.9477 0.3845 0.7304
S ×2 at 0.6126 0.0510 0.7687
S ×2 at 0.7366 0.4058 0.4876
S ×2 at 0.5927 0.2652 0.0097
S ×2 at 0.7193 0.5424 0.1919
S ×2 at 0.4574 0.2832 0.3066
Volume 216.3 Å³ per formula unit, formation energy −0.452 eV/atom

Ti2ReCu
Space group Fm-3m (No. 225), 16 atoms in the conventional cell
Cell: a = 6.166 Å
Ti ×8 at 0.2500 0.2500 0.7500
Cu ×4 at 0.5000 0.0000 0.5000
Re ×4 at 0.0000 0.5000 0.0000
Volume 58.6 Å³ per formula unit, formation energy −0.199 eV/atom
Same arrangement of atoms: Lu2OsPd, MgAu2Zn, MgScAu2, HfMnRh2